# Crystal structures (calculated, ±0.05 eV per atom)

### Pr6Fe13As
Space group I4/mcm (No. 140), 80 atoms in the conventional cell
Cell: a = 8.022 Å, c = 22.565 Å
Pr ×8 at 0.0000 0.0000 0.1105; neighbours 12 Fe at 3.05–3.24 Å, 1 As at 3.15 Å, 5 Pr at 3.51–4.99 Å
Pr ×16 at 0.1652 0.6652 0.3087; neighbours 4 Fe at 2.94–3.27 Å, 10 Pr at 3.27–4.24 Å, 2 As at 3.27 Å
Fe ×4 at 0.5000 0.0000 0.0000; neighbours 12 Fe at 2.40–2.56 Å
Fe ×16 at 0.7083 0.5668 0.5000; neighbours 11 Fe at 2.40–3.51 Å, 2 Pr at 3.05 Å
Fe ×16 at 0.1780 0.6780 0.4388; neighbours 9 Fe at 2.45–2.76 Å, 3 Pr at 2.94–3.15 Å
Fe ×16 at 0.3854 0.8854 0.4023; neighbours 7 Fe at 2.49–2.65 Å, 5 Pr at 3.11–3.27 Å
As ×4 at 0.5000 0.5000 0.2500; neighbours 10 Pr at 3.15–3.27 Å
Volume 363.0 Å³ per formula unit, formation energy -3.04 eV per formula unit
Same arrangement of atoms: Pr6Fe13Hg, Nd6Fe13Au, Pr6Fe13Sn, Nd6Fe13Si

### FeRhAs
Space group P-62m (No. 189), 9 atoms in the conventional cell
Cell: a = 6.332 Å, c = 3.627 Å
Fe ×3 at 0.0000 0.3991 0.0000; neighbours 5 As at 2.53–2.65 Å, 6 Rh at 2.81–2.87 Å, 4 Fe at 3.35 Å
As ×2 at 0.3333 0.6667 0.5000; neighbours 3 Rh at 2.37 Å, 6 Fe at 2.65 Å
As ×1 at 0.0000 0.0000 0.0000; neighbours 6 Rh at 2.46 Å, 3 Fe at 2.53 Å
Rh ×3 at 0.0000 0.7381 0.5000; neighbours 4 As at 2.37–2.46 Å, 6 Fe at 2.81–2.87 Å, 2 Rh at 2.87 Å
Volume 42.0 Å³ per formula unit, formation energy -0.74 eV per formula unit
Same arrangement of atoms: ScAgSn

### Fe5SiAs
Space group Cm (No. 8), 84 atoms in the conventional cell
Cell: a = 6.850 Å, b = 11.898 Å, c = 12.360 Å, β = 90.13 °
Fe ×2 at 0.9994 0.0000 0.4505; neighbours 9 Fe at 2.49–2.74 Å, 4 As at 2.53–2.58 Å
Fe ×2 at 0.0099 0.0000 0.9146; neighbours 2 As at 2.43–2.49 Å, 12 Fe at 2.45–3.47 Å, 2 Si at 2.46 Å
Fe ×2 at 0.3577 0.0000 0.7311; neighbours 10 Fe at 2.42–3.29 Å, 2 As at 2.45–2.60 Å, 2 Si at 2.62 Å
Fe ×4 at 0.8224 0.8218 0.7302; neighbours 10 Fe at 2.43–3.37 Å, 2 As at 2.45–2.59 Å, 2 Si at 2.61 Å
Fe ×2 at 0.6465 0.0000 0.2023; neighbours 2 As at 2.38–2.45 Å, 2 Si at 2.38 Å, 9 Fe at 2.44–2.82 Å
Fe ×4 at 0.6726 0.6746 0.2017; neighbours 3 Si at 2.38–2.39 Å, 9 Fe at 2.43–2.83 Å, 1 As at 2.47 Å
Fe ×2 at 0.1827 0.5000 0.8085; neighbours 2 Si at 2.39 Å, 10 Fe at 2.42–3.10 Å, 2 As at 2.45–2.51 Å
Fe ×4 at 0.6615 0.6590 0.8094; neighbours 3 Si at 2.37–2.48 Å, 10 Fe at 2.43–3.11 Å, 1 As at 2.46 Å
Fe ×2 at 0.8186 0.5000 0.3249; neighbours 2 As at 2.41–2.43 Å, 2 Si at 2.43 Å, 8 Fe at 2.43–2.76 Å
Fe ×4 at 0.8379 0.8394 0.3255; neighbours 2 As at 2.41 Å, 2 Si at 2.42 Å, 8 Fe at 2.43–2.77 Å
Fe ×2 at 0.2042 0.5000 0.5996; neighbours 4 As at 2.46–2.59 Å, 10 Fe at 2.49–3.51 Å
Fe ×4 at 0.6475 0.6477 0.6001; neighbours 4 As at 2.46–2.60 Å, 10 Fe at 2.48–3.52 Å
Fe ×2 at 0.8088 0.5000 0.1263; neighbours 8 Fe at 2.44–3.32 Å, 4 Si at 2.60–2.96 Å, 2 As at 2.61–2.98 Å
Fe ×4 at 0.8400 0.8370 0.1278; neighbours 8 Fe at 2.43–3.47 Å, 2 As at 2.62–2.65 Å, 4 Si at 2.63–2.93 Å
Fe ×4 at 0.9999 0.6666 0.6443; neighbours 9 Fe at 2.45–3.11 Å, 1 Si at 2.46 Å, 3 As at 2.69 Å
Fe ×4 at 0.4982 0.8337 0.0615; neighbours 4 Si at 2.41–2.70 Å, 9 Fe at 2.45–2.83 Å, 1 As at 2.46 Å
Fe ×2 at 0.3658 0.0000 0.9319; neighbours 8 Fe at 2.44–2.80 Å, 1 As at 2.44 Å, 4 Si at 2.46–2.56 Å
Fe ×4 at 0.8229 0.8190 0.9305; neighbours 4 Si at 2.41–2.51 Å, 8 Fe at 2.45–2.80 Å, 1 As at 2.54 Å
Fe ×2 at 0.6468 0.0000 0.3997; neighbours 6 Fe at 2.43–2.50 Å, 4 As at 2.51–3.06 Å, 2 Si at 2.74 Å
Fe ×4 at 0.6748 0.6759 0.3999; neighbours 6 Fe at 2.43–2.50 Å, 4 As at 2.51–3.08 Å, 2 Si at 2.74 Å
Si ×4 at 0.6591 0.6603 0.0101; neighbours 11 Fe at 2.38–2.84 Å
Si ×4 at 0.0015 0.6681 0.8433; neighbours 11 Fe at 2.37–2.70 Å
Si ×4 at 0.4982 0.8335 0.2703; neighbours 13 Fe at 2.38–2.96 Å
As ×2 at 0.5009 0.5000 0.7180; neighbours 10 Fe at 2.43–2.50 Å
As ×2 at 0.9961 0.0000 0.2462; neighbours 13 Fe at 2.41–3.08 Å
As ×2 at 0.8531 0.5000 0.5206; neighbours 11 Fe at 2.43–2.84 Å
As ×4 at 0.8224 0.8231 0.5206; neighbours 11 Fe at 2.42–2.85 Å
As ×2 at 0.1916 0.5000 0.0118; neighbours 11 Fe at 2.38–2.98 Å
Volume 83.9 Å³ per formula unit, formation energy -0.79 eV per formula unit

### SrFe2As2
Space group I4/mmm (No. 139), 10 atoms in the conventional cell
Cell: a = 3.909 Å, c = 12.220 Å
Sr ×2 at 0.5000 0.5000 0.5000; neighbours 8 As at 3.24 Å, 8 Fe at 3.63 Å, 4 Sr at 3.91 Å
Fe ×4 at 0.0000 0.5000 0.7500; neighbours 4 As at 2.38 Å, 4 Fe at 2.76 Å, 4 Sr at 3.63 Å
As ×4 at 0.0000 0.0000 0.6388; neighbours 4 Fe at 2.38 Å, 4 Sr at 3.24 Å
Volume 93.4 Å³ per formula unit, formation energy -2.94 eV per formula unit
Same arrangement of atoms: BaIr2P2, EuFe2As2